Median bond lengths in relaxed crystals (calculated)

Cr(IV)–O: neighbours 4; average length, median 1.78 Å; average length, middle 80% 1.75–1.80 Å; crystals 29; example Na2Cr2O5. Cr(IV)–O: neighbours 6; average length, median 1.90 Å; average length, middle 80% 1.88–1.96 Å; crystals 103; example Li2CrP2O8.

bond       neighbours  average length, median (Å)  average length, middle 80% (Å)  crystals  example
Cr(III)–N  3           1.73                        1.73–1.82                       7         Sr9Cr2N8
Cr(III)–N  4           1.94                        1.88–1.97                       10        CrGaN2

| bond | neighbours | average length, median (Å) | average length, middle 80% (Å) | crystals | example |
| --- | --- | --- | --- | --- | --- |
| Fe(IV)–O | 4 | 1.79 | 1.78–1.86 | 27 | Mg2FeO4 |
| Fe(IV)–O | 5 | 1.90 | 1.77–1.97 | 19 | Li2FeSiO5 |
| Fe(IV)–O | 6 | 1.92 | 1.86–2.02 | 125 | BaSr4Fe5O15 |

bond       neighbours  average length, median (Å)  average length, middle 80% (Å)  crystals  example
Fe(III)–F  6           1.93                        1.91–1.95                       120       LiFeF4